# Mixtures of solids and their lowest-energy products at 0 K (calculated, machine-learned potential)

PF5 + Hg: no products of lower energy found

TlBr + YbBr3: no products of lower energy found

2 Re2O7 + 4 HgO -> O2 + 4 HgReO4
Formation energies (eV): Re2O7 -13.34; HgO -0.93; O2 0.00; HgReO4 -7.75.
ΔE = 1×(0.00) + 4×(-7.75) − 2×(-13.34) − 4×(-0.93) = -0.60 ± 0.5 eV

Li2Te + Ga: no products of lower energy found

2 KI + LaI3 -> K2LaI5
Formation energies (eV): KI -3.407; LaI3 -6.978; K2LaI5 -13.915.
ΔE = 1×(-13.915) − 2×(-3.407) − 1×(-6.978) ≈ -0.12 ± 0.06 eV

PbI2 + Zn -> Pb + ZnI2
Formation energies (eV): PbI2 -1.81; Zn 0.00; Pb 0.00; ZnI2 -2.25.
ΔE = 1×(0.00) + 1×(-2.25) − 1×(-1.81) − 1×(0.00) = -0.44 ± 0.08 eV

PbTe + NiTe: no products of lower energy found

Y2O3 + Rb: no products of lower energy found


# Median bond lengths in relaxed crystals

bond     neighbours  average length, median (Å)  average length, middle 80% (Å)  crystals  example
P(V)–F   6           1.60                        1.60–1.61                       7         CsPF6
As(V)–F  6           1.72                        1.72–1.73                       13        NaAsF6
Sb(V)–F  6           1.89                        1.88–1.95                       18        SbF5
Bi(V)–F  6           1.98                        1.98–2.03                       11        BiF5


# Mixtures of solids and their lowest-energy products at 0 K

PF5 + 5 EuF2 → P + 5 EuF3   −94 ± 10 kcal/mol
NaI + Tb: no products of lower energy found
PbBr2 + EuBr2: no products of lower energy found
3 TaI5 + 5 Lu → 3 Ta + 5 LuI3   −456 ± 10 kcal/mol


# Median bond lengths in relaxed crystals

bond,neighbours,"average length, median (Å)","average length, middle 80% (Å)",crystals,example
P–F,6,1.61,1.60–1.62,30,Pb2HPF10
As–F,6,1.73,1.72–2.03,232,CaH6As2F18
Sb–F,6,1.90,1.88–2.16,257,SbPCl4F6
Bi–F,6,2.22,1.98–2.24,62,Rb2InBiF6


# Mixtures of solids and their lowest-energy products at 0 K

3 PF5 + 5 Ga → 3 P + 5 GaF3   -8.39 ± 0.5 eV
ZrS2 + Al2S3: no products of lower energy found
4 CrO3 + 3 Sn → 2 Cr2O3 + 3 SnO2   -17.16 ± 0.4 eV
PdCl2 + NaCl: no products of lower energy found
UCl6 + TaCl5: no products of lower energy found
SiO2 + As2O5: no products of lower energy found


# Isostructural Li2XPO4F, X = V, Mn, Fe, Co and Ni, Pnma (No. 62) (±0.7 kcal/mol per atom)

- Li2VPO4F: a 10.492 Å, b 6.370 Å, c 10.952 Å, X–O distance 2.09 Å, energy of formation -560 kcal/mol
- Li2MnPO4F: a 10.462 Å, b 6.501 Å, c 10.999 Å, X–O distance 2.10 Å, energy of formation -560 kcal/mol
- Li2FePO4F: a 10.356 Å, b 6.458 Å, c 10.845 Å, X–O distance 2.03 Å, energy of formation -529 kcal/mol
- Li2CoPO4F: a 10.385 Å, b 6.350 Å, c 10.798 Å, X–O distance 2.02 Å, energy of formation -521 kcal/mol
- Li2NiPO4F: a 10.389 Å, b 6.254 Å, c 10.762 Å, X–O distance 2.00 Å, energy of formation -520 kcal/mol


# Mixtures of solids and their lowest-energy products at 0 K

PF5 + Ru: no products of lower energy found
2 CoF3 + 3 Cd = 2 Co + 3 CdF2   −541 ± 20 kJ/mol


# Crystal structures of Li3PF6 (±1.5 kcal/mol)

a) P1, 148.4 Å³ per formula unit, energy above the lowest 13.4 kcal/mol; a = 5.133 Å, b = 5.310 Å, c = 5.900 Å, α = 90.4 °, β = 112.6 °, γ = 90.8 °
   Li: 4 F at 1.74–2.06 Å
   P: 4 F at 1.59–1.80 Å
   F: 0 to 1 P at 1.59–1.80 Å, 1 to 3 Li at 1.74–2.06 Å
b) P1, 132.7 Å³ per formula unit, energy above the lowest 0.0 kcal/mol; a = 3.837 Å, b = 5.563 Å, c = 6.658 Å, α = 95.9 °, β = 90.6 °, γ = 110.0 °
   Li: 4 to 5 F at 1.84–2.31 Å
   P: 3 F at 1.57 Å
   F: 0 to 1 P at 1.57 Å, 0 to 4 Li at 1.84–2.31 Å


# Crystal structures of LiMgSO4F (±7 meV/atom)

a) P-1, 86.1 Å³ per formula unit, energy above the lowest 0 meV/atom; a = 5.123 Å, b = 5.370 Å, c = 7.067 Å, α = 106.7 °, β = 107.7 °, γ = 97.8 °
   Li: 1 F at 1.82 Å, 4 O at 2.01–2.46 Å
   Mg: 2 F at 1.92 Å, 4 O at 2.04–2.11 Å
   S: 4 O at 1.46–1.48 Å
   O: 1 S at 1.46–1.48 Å, 1 Li at 2.01–2.46 Å, 1 Mg at 2.04–2.11 Å
   F: 1 Li at 1.82 Å, 2 Mg at 1.92 Å
b) P-1, 92.3 Å³ per formula unit, energy above the lowest 486 meV/atom; a = 5.041 Å, b = 6.005 Å, c = 7.048 Å, α = 113.0 °, β = 92.2 °, γ = 107.2 °
   Li: 2 F at 1.96–2.11 Å, 4 O at 2.05–2.46 Å
   Mg: 2 F at 1.96–2.01 Å, 4 O at 2.01–2.12 Å
   S: 3 O at 1.43–1.46 Å, 1 S at 2.12 Å
   O: 0 to 1 S at 1.43–1.46 Å, 1 Li at 2.05–2.46 Å, 0 to 2 Mg at 2.01–2.12 Å
   F: 2 Mg at 1.96–2.01 Å, 2 Li at 1.96–2.11 Å


# Isostructural MSF, M = La, Ce, Pr, Nd, Sm, Gd, Tb, Ho and Er, P4/nmm (No. 129) (±3 kJ/mol per atom)

- LaSF: a 4.024 Å, c 6.929 Å, volume per formula unit 56.1 Å³, M–F distance 2.57 Å, formation energy -991 kJ/mol
- CeSF: a 3.962 Å, c 6.903 Å, volume per formula unit 54.2 Å³, M–F distance 2.54 Å, formation energy -981 kJ/mol
- PrSF: a 3.930 Å, c 6.870 Å, volume per formula unit 53.1 Å³, M–F distance 2.52 Å, formation energy -971 kJ/mol
- NdSF: a 3.902 Å, c 6.852 Å, volume per formula unit 52.2 Å³, M–F distance 2.51 Å, formation energy -969 kJ/mol
- SmSF: a 3.856 Å, c 6.823 Å, volume per formula unit 50.7 Å³, M–F distance 2.48 Å, formation energy -959 kJ/mol
- GdSF: a 3.808 Å, c 6.800 Å, volume per formula unit 49.3 Å³, M–F distance 2.46 Å, formation energy -962 kJ/mol
- TbSF: a 3.783 Å, c 6.780 Å, volume per formula unit 48.5 Å³, M–F distance 2.44 Å, formation energy -960 kJ/mol
- HoSF: a 3.745 Å, c 6.765 Å, volume per formula unit 47.4 Å³, M–F distance 2.43 Å, formation energy -958 kJ/mol
- ErSF: a 3.728 Å, c 6.752 Å, volume per formula unit 46.9 Å³, M–F distance 2.42 Å, formation energy -958 kJ/mol